Relaxed crystal structures (computed, from a machine-learned potential, ±0.05 eV/atom)

### Zr2TcFe
Space group P4/mmm (No. 123), 4 atoms in the conventional cell
Cell: a = 4.554 Å, c = 3.227 Å
Zr ×2 at 0.5000 0.0000 0.5000
Fe ×1 at 0.5000 0.5000 0.0000
Tc ×1 at 0.0000 0.0000 0.0000
Volume 66.9 Å³ per formula unit, formation energy −0.289 eV/atom

### CuSi2P3
Space group I-4m2 (No. 119), 12 atoms in the conventional cell
Cell: a = 3.644 Å, c = 16.079 Å
Cu ×2 at 0.0000 0.0000 0.5000
Si ×4 at 0.0000 0.0000 0.8375
P ×2 at 0.5000 0.0000 0.7500
P ×4 at 0.0000 0.5000 0.5837
Volume 106.8 Å³ per formula unit, formation energy −0.148 eV/atom

### CsMnAs
Space group P4/nmm (No. 129), 6 atoms in the conventional cell, origin choice 2
Cell: a = 4.470 Å, c = 8.553 Å
Cs ×2 at 0.2500 0.2500 0.6437
Mn ×2 at 0.2500 0.7500 0.0000
As ×2 at 0.2500 0.2500 0.1650
Volume 85.5 Å³ per formula unit, formation energy −0.612 eV/atom

### C10H25NSi2
Space group P2_1/c (No. 14), 152 atoms in the conventional cell
Cell: a = 8.578 Å, b = 12.434 Å, c = 12.852 Å, β = 108.11 °
Si ×4 at 0.6615 0.9119 0.2195
Si ×4 at 0.6015 0.4271 0.5076
H ×4 at 0.1694 0.1510 0.9427
H ×4 at 0.6628 0.6229 0.9483
H ×4 at 0.8013 0.5129 0.4293
H ×4 at 0.4547 0.7653 0.5174
H ×4 at 0.5757 0.9221 0.7646
H ×4 at 0.9219 0.7882 0.4034
H ×4 at 0.5076 0.7811 0.9028
H ×4 at 0.0125 0.7129 0.3211
H ×4 at 0.0327 0.2513 0.8701
H ×4 at 0.2999 0.7440 0.3924
H ×4 at 0.9924 0.5100 0.7041
H ×4 at 0.2978 0.9942 0.4915
H ×4 at 0.1003 0.9189 0.9679
H ×4 at 0.9648 0.4571 0.1559
H ×4 at 0.7440 0.1640 0.4008
H ×4 at 0.8551 0.9391 0.4676
H ×4 at 0.4646 0.4093 0.8783
H ×4 at 0.2460 0.2682 0.8982
H ×4 at 0.5486 0.6781 0.7245
H ×4 at 0.7067 0.3437 0.7583
H ×4 at 0.2179 0.8736 0.0983
H ×4 at 0.5984 0.0343 0.6861
H ×4 at 0.1225 0.8813 0.2605
H ×4 at 0.8836 0.4043 0.8486
H ×4 at 0.8015 0.6982 0.3042
C ×4 at 0.2463 0.6115 0.1654
C ×4 at 0.2767 0.0462 0.5546
C ×4 at 0.4761 0.0369 0.3137
C ×4 at 0.9015 0.7565 0.3211
C ×4 at 0.2114 0.5653 0.5359
C ×4 at 0.6569 0.4922 0.8333
C ×4 at 0.5836 0.2129 0.0543
C ×4 at 0.8664 0.6549 0.7336
C ×4 at 0.0112 0.9235 0.2622
C ×4 at 0.1470 0.2090 0.8761
N ×4 at 0.4233 0.0297 0.9070
Volume 325.7 Å³ per formula unit, formation energy −0.227 eV/atom

### CaB2H3
Space group Pmc2_1 (No. 26), 24 atoms in the conventional cell
Cell: a = 3.263 Å, b = 4.106 Å, c = 16.157 Å
Ca ×2 at 0.0000 0.2320 0.6159
Ca ×2 at 0.5000 0.5125 0.3593
B ×2 at 0.0000 0.6348 0.4825
B ×2 at 0.5000 0.7084 0.5307
B ×2 at 0.0000 0.1404 0.2560
B ×2 at 0.5000 0.9907 0.7429
H ×2 at 0.0000 0.8081 0.4198
H ×2 at 0.5000 0.5986 0.6026
H ×2 at 0.0000 0.3489 0.4537
H ×2 at 0.5000 0.0072 0.5448
H ×2 at 0.0000 0.5686 0.7760
H ×2 at 0.5000 0.7218 0.2163
Volume 54.1 Å³ per formula unit, formation energy −0.299 eV/atom

### CdSb2Se3Br2
Space group C2/m (No. 12), 32 atoms in the conventional cell
Cell: a = 20.949 Å, b = 4.005 Å, c = 12.098 Å, β = 119.56 °
Cd ×4 at 0.3497 0.0000 0.5471
Sb ×4 at 0.5454 0.5000 0.7822
Sb ×4 at 0.2056 0.5000 0.0941
Se ×4 at 0.4605 0.0000 0.7866
Se ×4 at 0.8996 0.0000 0.9724
Se ×4 at 0.6785 0.0000 0.8619
Br ×4 at 0.6044 0.5000 0.5471
Br ×4 at 0.2116 0.0000 0.3509
Volume 220.7 Å³ per formula unit, formation energy −0.572 eV/atom

### Li2AuPb
Space group Fm-3m (No. 225), 16 atoms in the conventional cell
Cell: a = 6.438 Å
Li ×8 at 0.2500 0.2500 0.2500
Pb ×4 at 0.0000 0.0000 0.0000
Au ×4 at 0.5000 0.5000 0.5000
Volume 66.7 Å³ per formula unit, formation energy −0.346 eV/atom

### LiPm2Pb
Space group Fm-3m (No. 225), 16 atoms in the conventional cell
Cell: a = 7.544 Å
Li ×4 at 0.0000 0.0000 0.5000
Pm ×8 at 0.7500 0.7500 0.2500
Pb ×4 at 0.0000 0.0000 0.0000
Volume 107.3 Å³ per formula unit, formation energy −0.415 eV/atom